# Relaxed crystal structures (calculated, ±0.03 eV per atom)

### Ni3Fe2SbP6O24
Space group P1 (No. 1), 36 atoms in the conventional cell
Cell: a = 8.209 Å, b = 8.273 Å, c = 8.354 Å, α = 61.56 °, β = 62.05 °, γ = 62.14 °
Fe ×1; neighbours 6 O at 1.94–2.28 Å
Fe ×1; neighbours 6 O at 2.00–2.14 Å
Ni ×1; neighbours 6 O at 1.93–2.16 Å
Ni ×1; neighbours 6 O at 1.95–2.13 Å
Ni ×1; neighbours 6 O at 1.86–2.07 Å
Sb ×1; neighbours 6 O at 1.90–2.00 Å
P ×1; neighbours 4 O at 1.47–1.56 Å
P ×1; neighbours 4 O at 1.48–1.63 Å
P ×1; neighbours 4 O at 1.48–1.63 Å
P ×1; neighbours 4 O at 1.48–1.62 Å
P ×1; neighbours 4 O at 1.49–1.55 Å
P ×1; neighbours 4 O at 1.49–1.55 Å
O ×1; neighbours 1 P at 1.48 Å, 1 Ni at 1.95 Å
O ×1; neighbours 1 P at 1.48 Å, 1 Ni at 1.98 Å
O ×1; neighbours 1 P at 1.54 Å, 1 Fe at 1.96 Å, 1 Ni at 2.12 Å
O ×1; neighbours 1 P at 1.48 Å, 1 Ni at 1.95 Å
O ×1; neighbours 1 P at 1.55 Å, 1 Sb at 1.90 Å
O ×1; neighbours 1 P at 1.53 Å, 1 Fe at 2.03 Å, 1 Ni at 2.08 Å
O ×1; neighbours 1 P at 1.55 Å, 1 Fe at 1.94 Å, 1 Ni at 2.16 Å
O ×1; neighbours 1 P at 1.53 Å, 1 Fe at 2.04 Å, 1 Ni at 2.13 Å
O ×1; neighbours 1 P at 1.48 Å, 1 Ni at 1.95 Å
O ×1; neighbours 1 P at 1.54 Å, 1 Fe at 2.00 Å, 1 Ni at 2.07 Å
O ×1; neighbours 1 P at 1.63 Å, 1 Sb at 2.00 Å, 1 Fe at 2.15 Å
O ×1; neighbours 1 P at 1.48 Å, 1 Ni at 1.93 Å
O ×1; neighbours 1 P at 1.55 Å, 1 Sb at 1.90 Å
O ×1; neighbours 1 P at 1.55 Å, 1 Fe at 1.95 Å, 1 Ni at 2.09 Å
O ×1; neighbours 1 P at 1.58 Å, 1 Ni at 1.88 Å, 1 Fe at 2.14 Å
O ×1; neighbours 1 P at 1.56 Å, 1 Sb at 1.90 Å
O ×1; neighbours 1 P at 1.56 Å, 1 Fe at 2.01 Å, 1 Ni at 2.07 Å
O ×1; neighbours 1 P at 1.63 Å, 1 Sb at 1.98 Å, 1 Fe at 2.17 Å
O ×1; neighbours 1 P at 1.58 Å, 1 Ni at 1.89 Å, 1 Fe at 2.12 Å
O ×1; neighbours 1 P at 1.48 Å, 1 Ni at 1.96 Å
O ×1; neighbours 1 P at 1.49 Å, 1 Ni at 1.87 Å
O ×1; neighbours 1 P at 1.62 Å, 1 Sb at 1.97 Å, 1 Fe at 2.28 Å
O ×1; neighbours 1 P at 1.47 Å, 1 Ni at 1.95 Å
O ×1; neighbours 1 P at 1.49 Å, 1 Ni at 1.86 Å
Volume 418.3 Å³ per formula unit, formation energy -71.94 eV per formula unit

### Ni3FeSn2P6O24
Space group R3 (No. 146), 108 atoms in the conventional cell
Cell: a = 8.545 Å, c = 20.098 Å
Fe ×3; neighbours 6 O at 1.88–2.11 Å
Ni ×3; neighbours 6 O at 1.88–2.06 Å
Ni ×3; neighbours 6 O at 1.94–2.11 Å
Ni ×3; neighbours 6 O at 1.96–2.12 Å
Sn ×3; neighbours 6 O at 2.08 Å
Sn ×3; neighbours 6 O at 2.06 Å
P ×9; neighbours 4 O at 1.48–1.58 Å
P ×9; neighbours 4 O at 1.48–1.59 Å
O ×9; neighbours 1 P at 1.48 Å, 1 Ni at 1.94 Å
O ×9; neighbours 1 P at 1.58 Å, 1 Ni at 2.06 Å, 1 Sn at 2.08 Å
O ×9; neighbours 1 P at 1.51 Å, 1 Fe at 1.88 Å
O ×9; neighbours 1 P at 1.56 Å, 1 Sn at 2.06 Å, 1 Ni at 2.11 Å
O ×9; neighbours 1 P at 1.51 Å, 1 Ni at 1.88 Å
O ×9; neighbours 1 P at 1.59 Å, 1 Sn at 2.08 Å, 1 Fe at 2.11 Å
O ×9; neighbours 1 P at 1.57 Å, 1 Sn at 2.06 Å, 1 Ni at 2.12 Å
O ×9; neighbours 1 P at 1.48 Å, 1 Ni at 1.96 Å
Volume 423.6 Å³ per formula unit, formation energy -73.80 eV per formula unit
Same arrangement of atoms: Ni3Cr2TiP6O24, Ni3TiSn2P6O24, Co2Ti3P6TeO24, Mn2FeV3P6O24

### NiFe3Sn2P6O24
Space group R3 (No. 146), 108 atoms in the conventional cell
Cell: a = 8.602 Å, c = 20.103 Å
Fe ×3; neighbours 6 O at 1.97–2.19 Å
Fe ×3; neighbours 6 O at 1.89–2.13 Å
Fe ×3; neighbours 6 O at 1.88–2.13 Å
Ni ×3; neighbours 6 O at 1.96–2.13 Å
Sn ×3; neighbours 6 O at 2.06 Å
Sn ×3; neighbours 6 O at 2.08 Å
P ×9; neighbours 4 O at 1.48–1.58 Å
P ×9; neighbours 4 O at 1.49–1.58 Å
O ×9; neighbours 1 P at 1.51 Å, 1 Fe at 1.89 Å
O ×9; neighbours 1 P at 1.57 Å, 1 Sn at 2.06 Å, 1 Fe at 2.19 Å
O ×9; neighbours 1 P at 1.48 Å, 1 Ni at 1.96 Å
O ×9; neighbours 1 P at 1.58 Å, 1 Sn at 2.08 Å, 1 Fe at 2.13 Å
O ×9; neighbours 1 P at 1.49 Å, 1 Fe at 1.97 Å
O ×9; neighbours 1 P at 1.56 Å, 1 Sn at 2.06 Å, 1 Ni at 2.13 Å
O ×9; neighbours 1 P at 1.58 Å, 1 Sn at 2.08 Å, 1 Fe at 2.13 Å
O ×9; neighbours 1 P at 1.51 Å, 1 Fe at 1.88 Å
Volume 429.4 Å³ per formula unit, formation energy -77.41 eV per formula unit
Same arrangement of atoms: CoCr2Fe3P6O24, Co2MnTi3P6O24, CrFe3Sn2P6O24, Co2Fe3P6TeO24

---

# MgNi6Fe7O16 polymorphs (±7 meV/atom)

a) Cm, 296.7 Å³ per formula unit, relative energy 0 meV/atom
   Mg: 6 O at 2.07–2.15 Å
   Fe: 4 to 6 O at 1.86–2.26 Å, 0 to 1 Fe at 2.32 Å
   Ni: 6 O at 1.99–2.18 Å
   O: 1 to 4 Fe at 1.86–2.26 Å, 0 to 1 Mg at 2.07–2.15 Å, 0 to 4 Ni at 1.99–2.18 Å

b) C2/m, 296.8 Å³ per formula unit, relative energy 14 meV/atom
   Mg: 6 O at 2.07–2.12 Å
   Fe: 6 O at 1.93–2.26 Å
   Ni: 6 O at 2.01–2.19 Å
   O: 2 to 4 Fe at 1.93–2.26 Å, 0 to 4 Ni at 2.01–2.19 Å, 0 to 1 Mg at 2.07–2.12 Å

c) P1, 294.6 Å³ per formula unit, relative energy 8 meV/atom
   Mg: 6 O at 2.03–2.15 Å
   Fe: 6 O at 1.91–2.29 Å
   Ni: 6 O at 2.00–2.14 Å
   O: 2 to 4 Fe at 1.91–2.29 Å, 0 to 1 Mg at 2.03–2.15 Å, 0 to 4 Ni at 2.00–2.14 Å

d) P1, 296.5 Å³ per formula unit, relative energy 3 meV/atom
   Mg: 6 O at 1.98–2.19 Å
   Fe: 4 to 6 O at 1.84–2.23 Å
   Ni: 6 O at 1.97–2.17 Å
   O: 1 to 4 Fe at 1.84–2.23 Å, 0 to 4 Ni at 1.97–2.17 Å, 0 to 1 Mg at 1.98–2.19 Å

e) P1, 295.6 Å³ per formula unit, relative energy 5 meV/atom
   Mg: 6 O at 2.01–2.11 Å
   Fe: 4 to 6 O at 1.85–2.56 Å, 0 to 2 Fe at 2.55–2.65 Å
   Ni: 6 O at 1.99–2.20 Å
   O: 0 to 5 Fe at 1.85–2.56 Å, 0 to 1 Mg at 2.01–2.11 Å, 0 to 4 Ni at 1.99–2.20 Å

---

# Na2NiH8S2O12 polymorphs (±4 kcal/mol)

a) P2_1/c, 294.8 Å³ per formula unit, energy above the lowest 236.5 kcal/mol
   Na: 5 O at 2.28–2.50 Å
   Ni: 4 O at 1.83–1.87 Å
   H: 1 O at 0.97 Å
   S: 3 O at 1.46–1.89 Å
   O: 0 to 1 S at 1.46–1.89 Å, 0 to 2 Na at 2.28–2.50 Å, 0 to 2 H at 0.97 Å, 0 to 1 O at 1.45 Å, 0 to 1 Ni at 1.83–1.87 Å
b) P2_1/c, 239.1 Å³ per formula unit, energy above the lowest 0.0 kcal/mol
   Na: 6 O at 2.34–2.54 Å
   Ni: 6 O at 2.03–2.08 Å
   H: 1 O at 0.97 Å
   S: 4 O at 1.46–1.49 Å
   O: 0 to 1 S at 1.46–1.49 Å, 0 to 2 Na at 2.34–2.54 Å, 0 to 1 Ni at 2.03–2.08 Å, 0 to 2 H at 0.97 Å

---

# NiH12SO10 polymorphs (±16 kJ/mol)

A) P4_12_12, 206.1 Å³ per formula unit, energy above the lowest 0.0 kJ/mol; a = 6.743 Å, c = 18.129 Å
   Ni: 6 O at 2.01–2.07 Å
   H: 1 O at 0.97 Å
   S: 4 O at 1.47 Å
   O: 0 to 2 H at 0.97 Å, 0 to 1 Ni at 2.01–2.07 Å, 0 to 1 S at 1.47 Å

B) Cc, 208.7 Å³ per formula unit, energy above the lowest 3.7 kJ/mol; a = 9.805 Å, b = 7.174 Å, c = 24.040 Å, β = 99.2 °
   Ni: 6 O at 2.03–2.08 Å
   H: 1 O at 0.97 Å
   S: 4 O at 1.47–1.48 Å
   O: 0 to 2 H at 0.97 Å, 0 to 1 Ni at 2.03–2.08 Å, 0 to 1 S at 1.47–1.48 Å

C) P4_32_12, 206.3 Å³ per formula unit, energy above the lowest 0.0 kJ/mol; a = 6.743 Å, c = 18.149 Å
   Ni: 6 O at 2.01–2.07 Å
   H: 1 O at 0.97 Å
   S: 4 O at 1.47 Å
   O: 0 to 2 H at 0.97 Å, 0 to 1 Ni at 2.01–2.07 Å, 0 to 1 S at 1.47 Å

---

# NiH2P2O7 polymorphs (±1.9 kcal/mol)

1) P2_1/c, 129.4 Å³ per formula unit, energy above the lowest 0.9 kcal/mol; a = 8.808 Å, b = 12.796 Å, c = 9.592 Å, β = 106.7 °
   Ni: 6 O at 1.96–2.12 Å
   P: 4 O at 1.47–1.61 Å
   H: 1 O at 0.98 Å
   O: 1 to 2 P at 1.47–1.61 Å, 0 to 2 Ni at 1.96–2.12 Å, 0 to 1 H at 0.98 Å
2) P2_1/c, 128.7 Å³ per formula unit, energy above the lowest 0.0 kcal/mol; a = 9.039 Å, b = 12.469 Å, c = 9.561 Å, β = 107.2 °
   Ni: 6 O at 1.97–2.12 Å
   P: 4 O at 1.48–1.60 Å
   H: 1 O at 0.98–0.99 Å
   O: 1 to 2 P at 1.48–1.60 Å, 0 to 2 Ni at 1.97–2.12 Å, 0 to 1 H at 0.98–0.99 Å

---

# NiH12SO9 polymorphs (±4 kcal/mol)

1) R3, 198.8 Å³ per formula unit, relative energy 0.0 kcal/mol
   Ni: 6 O at 2.04–2.08 Å
   H: 1 O at 0.97–0.99 Å
   S: 3 O at 1.53 Å
   O: 0 to 2 H at 0.97–0.99 Å, 0 to 1 Ni at 2.04–2.08 Å, 0 to 1 S at 1.53 Å

2) P1, 210.8 Å³ per formula unit, relative energy 224.0 kcal/mol
   Ni: 6 O at 1.97–2.18 Å
   H: 0 to 1 O at 0.97–1.01 Å, 0 to 1 H at 0.74 Å
   S: 3 O at 1.50–1.66 Å
   O: 0 to 1 S at 1.50–1.66 Å, 0 to 1 Ni at 1.97–2.18 Å, 0 to 1 O at 1.45–1.46 Å, 0 to 2 H at 0.97–1.01 Å

---

# NiH6S2O12 polymorphs (±7 meV/atom)

a) P-1, 213.9 Å³ per formula unit, relative energy 203 meV/atom; a = 5.027 Å, b = 5.990 Å, c = 7.855 Å, α = 106.1 °, β = 106.4 °, γ = 95.7 °
   Ni: 4 O at 1.76–1.88 Å
   H: 1 O at 0.97–1.00 Å
   S: 3 O at 1.43–1.46 Å, 1 S at 2.49 Å
   O: 0 to 1 H at 0.97–1.00 Å, 0 to 1 O at 1.43 Å, 0 to 1 Ni at 1.76–1.88 Å, 0 to 1 S at 1.43–1.46 Å

b) P-1, 231.3 Å³ per formula unit, relative energy 206 meV/atom; a = 5.703 Å, b = 5.913 Å, c = 7.560 Å, α = 106.1 °, β = 108.3 °, γ = 90.4 °
   Ni: 4 O at 1.75–1.88 Å
   H: 1 O at 0.97–0.99 Å
   S: 3 O at 1.43–1.45 Å, 1 S at 2.49 Å
   O: 0 to 1 H at 0.97–0.99 Å, 0 to 1 O at 1.44 Å, 0 to 1 Ni at 1.75–1.88 Å, 0 to 1 S at 1.43–1.45 Å

c) P-1, 215.9 Å³ per formula unit, relative energy 0 meV/atom; a = 5.053 Å, b = 6.638 Å, c = 7.232 Å, α = 93.8 °, β = 109.5 °, γ = 106.3 °
   Ni: 6 O at 1.99–2.10 Å
   H: 1 O at 0.97–0.99 Å
   S: 4 O at 1.43–1.52 Å
   O: 0 to 2 H at 0.97–0.99 Å, 0 to 1 O at 1.45 Å, 0 to 1 Ni at 1.99–2.10 Å, 0 to 1 S at 1.43–1.52 Å

---

# Ni3H polymorphs (±3 kJ/mol)

A) Immm, 34.0 Å³ per formula unit, relative energy 0.0 kJ/mol
   Ni: 2 H at 1.80 Å
   Ni: 2 H at 1.79 Å
   H: 6 Ni at 1.79 Å

B) P-31m, 34.0 Å³ per formula unit, relative energy 0.6 kJ/mol
   Ni: 2 H at 1.81 Å
   H: 6 Ni at 1.81 Å